## Lowest-energy products of mixtures of solids, 0 K (calculated)

MgF2 + Zr: no products of lower energy found

3 OsCl4 + 4 Ce → 3 Os + 4 CeCl3
Formation energies (kcal/mol): OsCl4 -57.52; Ce 0.00; Os 0.00; CeCl3 -253.02.
ΔE = 3×(0.00) + 4×(-253.02) − 3×(-57.52) − 4×(0.00) ≈ -840 ± 9 kcal/mol

ZnTe + CuTe: no products of lower energy found

* * *

UN2 + 2 Sm → U + 2 SmN   -240 ± 40 kJ/mol
AcCl3 + IrCl3: no products of lower energy found
UF6 + Sn → SnF2 + UF4   -368 ± 15 kJ/mol
MoS2 + PtS: no products of lower energy found

* * *

IrF4 + Pu ⟶ Ir + PuF4   -12.05 ± 0.12 eV
CaCl2 + MoCl4: no products of lower energy found
HgSe + PuSe2: no products of lower energy found
2 FeCl3 + 3 Ca ⟶ 2 Fe + 3 CaCl2   -16.42 ± 0.2 eV
CoCl2 + FeCl2: no products of lower energy found
CaBr2 + CdBr2: no products of lower energy found
SnI4 + NaI: no products of lower energy found
2 RuCl3 + 3 Zn ⟶ 2 Ru + 3 ZnCl2   -7.73 ± 0.2 eV
3 AgBr + Tm ⟶ 3 Ag + TmBr3   -5.15 ± 0.14 eV
PCl3 + CoCl2: no products of lower energy found